## Crystal structures (computed, from a machine-learned potential, ±5 kJ/mol per atom)

Rb2Hg3Se4
Space group Ibam (No. 72), 36 atoms in the conventional cell
Cell: a = 6.388 Å, b = 11.617 Å, c = 14.403 Å
Rb ×8 at 0.7721 0.1196 0.5000; neighbours 8 Se at 3.47–3.76 Å
Hg ×4 at 0.0000 0.5000 0.2500; neighbours 4 Se at 2.68 Å
Hg ×8 at 0.5000 0.6626 0.7500; neighbours 4 Se at 2.47–3.25 Å
Se ×16 at 0.7771 0.3685 0.3666; neighbours 3 Hg at 2.47–3.25 Å, 4 Rb at 3.47–3.76 Å
Volume 267.2 Å³ per formula unit, formation energy -628 kJ/mol

B3NH10
Space group P2_1/c (No. 14), 56 atoms in the conventional cell
Cell: a = 9.851 Å, b = 4.700 Å, c = 10.731 Å, β = 121.14 °
B ×4 at 0.2103 0.8142 0.1002; neighbours 2 H at 1.20–1.21 Å, 1 N at 1.58 Å, 2 B at 1.81–1.83 Å
B ×4 at 0.1910 0.9629 0.9340; neighbours 3 H at 1.20–1.29 Å, 2 B at 1.72–1.83 Å
B ×4 at 0.3683 0.8107 0.0608; neighbours 3 H at 1.20–1.36 Å, 2 B at 1.72–1.81 Å
H ×4 at 0.1464 0.2266 0.1494; neighbours 1 N at 1.02 Å
H ×4 at 0.1941 0.9917 0.2785; neighbours 1 N at 1.02 Å
H ×4 at 0.3333 0.1474 0.2621; neighbours 1 N at 1.02 Å
H ×4 at 0.0821 0.7049 0.0428; neighbours 1 B at 1.20 Å
H ×4 at 0.3054 0.6338 0.1761; neighbours 1 B at 1.21 Å
H ×4 at 0.1570 0.2069 0.9357; neighbours 1 B at 1.20 Å
H ×4 at 0.1035 0.8307 0.8261; neighbours 1 B at 1.20 Å
H ×4 at 0.4742 0.9467 0.1558; neighbours 1 B at 1.20 Å
H ×4 at 0.4012 0.5847 0.0321; neighbours 1 B at 1.20 Å
H ×4 at 0.3260 0.9752 0.9414; neighbours 2 B at 1.29–1.36 Å
N ×4 at 0.2219 0.0634 0.2047; neighbours 3 H at 1.02 Å, 1 B at 1.58 Å
Volume 106.3 Å³ per formula unit, formation energy -235 kJ/mol

PrHoAl4
Space group F-43m (No. 216), 24 atoms in the conventional cell
Cell: a = 7.900 Å
Pr ×4 at 0.7500 0.2500 0.2500; neighbours 12 Al at 3.28 Å, 4 Ho at 3.42 Å
Ho ×4 at 0.0000 0.0000 0.5000; neighbours 12 Al at 3.27 Å, 4 Pr at 3.42 Å
Al ×16 at 0.6251 0.1251 0.6251; neighbours 6 Al at 2.79 Å, 3 Ho at 3.27 Å, 3 Pr at 3.28 Å
Volume 123.2 Å³ per formula unit, formation energy -326 kJ/mol
Same arrangement of atoms: CaAu4Bi, CeYFe4, UNi4Sn, YbNi4Au

MgSi
Space group P-1 (No. 2), 12 atoms in the conventional cell
Cell: a = 3.084 Å, b = 4.457 Å, c = 16.183 Å, α = 93.17 °, β = 95.12 °, γ = 90.11 °
Mg ×2 at 0.9294 0.8643 0.4023; neighbours 5 Si at 2.74–2.80 Å, 5 Mg at 3.08–3.31 Å
Mg ×2 at 0.2843 0.1982 0.0686; neighbours 5 Si at 2.74–2.80 Å, 5 Mg at 3.08–3.32 Å
Mg ×2 at 0.6350 0.5314 0.7352; neighbours 5 Si at 2.74–2.80 Å, 5 Mg at 3.08–3.32 Å
Si ×2 at 0.4472 0.3654 0.4346; neighbours 1 Si at 2.37 Å, 5 Mg at 2.74–2.80 Å
Si ×2 at 0.7993 0.6991 0.1013; neighbours 1 Si at 2.37 Å, 5 Mg at 2.74–2.80 Å
Si ×2 at 0.1494 0.0325 0.7677; neighbours 1 Si at 2.37 Å, 5 Mg at 2.74–2.80 Å
Volume 36.9 Å³ per formula unit, formation energy 12 kJ/mol

RbLiMg14O15
Space group Pmm2 (No. 25), 31 atoms in the conventional cell
Cell: a = 4.147 Å, b = 8.149 Å, c = 10.099 Å
Rb ×1 at 0.0000 0.0000 0.4440; neighbours 6 O at 2.46–3.47 Å
Li ×1 at 0.0000 0.5000 0.0171; neighbours 5 O at 2.00–2.34 Å
Mg ×1 at 0.0000 0.0000 0.9826; neighbours 6 O at 1.97–2.11 Å
Mg ×1 at 0.0000 0.5000 0.4723; neighbours 5 O at 1.97–2.26 Å
Mg ×2 at 0.5000 0.2591 0.9910; neighbours 6 O at 1.96–2.21 Å
Mg ×2 at 0.5000 0.2603 0.5659; neighbours 5 O at 2.09–2.21 Å
Mg ×1 at 0.5000 0.5000 0.8024; neighbours 3 O at 1.89 Å
Mg ×1 at 0.5000 0.0000 0.7685; neighbours 6 O at 1.95–2.20 Å
Mg ×1 at 0.5000 0.5000 0.2579; neighbours 5 O at 2.08–2.13 Å
Mg ×1 at 0.5000 0.0000 0.1812; neighbours 5 O at 2.03–2.07 Å
Mg ×2 at 0.0000 0.2310 0.7672; neighbours 5 O at 1.89–2.17 Å
Mg ×2 at 0.0000 0.2557 0.1865; neighbours 5 O at 2.08 Å
O ×1 at 0.0000 0.0000 0.7879; neighbours 5 Mg at 1.89–2.08 Å, 1 Rb at 3.47 Å
O ×1 at 0.0000 0.5000 0.2486; neighbours 5 Mg at 2.08–2.26 Å, 1 Li at 2.34 Å
O ×1 at 0.0000 0.0000 0.1831; neighbours 5 Mg at 2.03–2.08 Å, 1 Rb at 2.63 Å
O ×2 at 0.5000 0.2698 0.7725; neighbours 6 Mg at 1.90–2.21 Å
O ×2 at 0.5000 0.2472 0.2032; neighbours 5 Mg at 2.03–2.15 Å
O ×1 at 0.5000 0.5000 0.9893; neighbours 3 Mg at 1.89–1.96 Å, 2 Li at 2.09 Å
O ×1 at 0.5000 0.0000 0.9806; neighbours 6 Mg at 2.03–2.14 Å
O ×1 at 0.5000 0.5000 0.4638; neighbours 5 Mg at 2.08–2.21 Å
O ×1 at 0.5000 0.0000 0.5759; neighbours 3 Mg at 1.95–2.12 Å, 2 Rb at 2.46 Å
O ×2 at 0.0000 0.2584 0.9808; neighbours 1 Li at 2.00 Å, 5 Mg at 2.08–2.17 Å
O ×2 at 0.0000 0.2991 0.5802; neighbours 4 Mg at 1.97–2.10 Å, 1 Rb at 2.80 Å
Volume 341.3 Å³ per formula unit, formation energy -8210 kJ/mol

NaCo2Mo2O10
Space group P-1 (No. 2), 15 atoms in the conventional cell
Cell: a = 5.470 Å, b = 5.742 Å, c = 7.563 Å, α = 67.96 °, β = 71.55 °, γ = 61.84 °
Na ×1 at 0.0000 0.0000 0.0000; neighbours 6 O at 2.34–2.65 Å
Co ×1 at 0.0000 0.0000 0.5000; neighbours 6 O at 1.75–2.09 Å
Co ×1 at 0.0000 0.5000 0.5000; neighbours 6 O at 1.85–1.92 Å
Mo ×2 at 0.6247 0.5598 0.2414; neighbours 5 O at 1.70–2.57 Å
O ×2 at 0.2119 0.1851 0.4174; neighbours 2 Co at 1.75–1.85 Å
O ×2 at 0.8251 0.2084 0.2545; neighbours 1 Mo at 1.76 Å, 1 Co at 2.04 Å, 1 Na at 2.35 Å
O ×2 at 0.8512 0.6899 0.2627; neighbours 1 Mo at 1.79 Å, 1 Co at 1.92 Å, 1 Na at 2.34 Å
O ×2 at 0.5447 0.7220 0.0152; neighbours 1 Mo at 1.70 Å, 1 Na at 2.65 Å
O ×2 at 0.2785 0.6476 0.4090; neighbours 2 Mo at 1.87–2.57 Å, 2 Co at 1.91–2.09 Å
Volume 191.3 Å³ per formula unit, formation energy -2280 kJ/mol